## Crystal structures (calculated, from a machine-learned potential, ±0.05 eV per atom)

LiH2N
Space group Pna2_1 (No. 33), 16 atoms in the conventional cell
Cell: a = 5.218 Å, b = 4.945 Å, c = 4.994 Å
Li ×4 at 0.0415 0.1767 0.1412
H ×4 at 0.6522 0.8683 0.2680
H ×4 at 0.3621 0.8964 0.9912
N ×4 at 0.7559 0.0229 0.3492
Volume 32.2 Å³ per formula unit, formation energy -2.02 eV per formula unit

LiH2N
Space group Pna2_1 (No. 33), 16 atoms in the conventional cell
Cell: a = 7.080 Å, b = 3.158 Å, c = 5.671 Å
Li ×4 at 0.9664 0.3307 0.3579
H ×4 at 0.7488 0.2007 0.6809
H ×4 at 0.3554 0.4111 0.0624
N ×4 at 0.6159 0.3135 0.6495
Volume 31.7 Å³ per formula unit, formation energy -1.84 eV per formula unit